Polymorphs of MgAl2S4 (computed, from a machine-learned potential, ±1.1 kcal/mol)

a) Fd-3m, 129.6 Å³ per formula unit, energy above the lowest 2.7 kcal/mol; a = 10.121 Å; origin choice 2
   Mg (0.625, 0.125, 0.625): 4 S at 2.40 Å
   Al (0.250, 0.000, 0.750): 6 S at 2.42 Å
   S (0.488, 0.262, 0.488): 1 Mg at 2.40 Å, 3 Al at 2.42 Å
b) Pnma, 131.7 Å³ per formula unit, energy above the lowest 0.0 kcal/mol; a = 12.450 Å, b = 7.183 Å, c = 5.892 Å
   Mg (0.234, 0.250, 0.002): 6 S at 2.56–2.63 Å
   Al (0.414, 0.250, 0.589): 4 S at 2.22–2.26 Å
   Al (0.500, 0.500, 0.000): 6 S at 2.42 Å
   S (0.416, 0.250, 0.212): 3 Al at 2.22–2.43 Å, 1 Mg at 2.58 Å
   S (0.074, 0.250, 0.729): 3 Al at 2.26–2.43 Å, 1 Mg at 2.56 Å
   S (0.341, 0.496, 0.761): 2 Al at 2.23–2.42 Å, 2 Mg at 2.56–2.63 Å
c) R-3m, 142.0 Å³ per formula unit, energy above the lowest 5.9 kcal/mol; a = 3.673 Å, c = 36.469 Å
   Mg (0.000, 0.000, 0.000): 6 S at 2.53 Å
   Al (0.000, 0.000, 0.763): 4 S at 2.15–2.32 Å
   S (0.000, 0.000, 0.877): 3 Al at 2.32 Å
   S (0.000, 0.000, 0.704): 1 Al at 2.15 Å, 3 Mg at 2.53 Å

Polymorphs of MgAl2Si6O16 (±16 kJ/mol)

1) P1, 364.7 Å³ per formula unit, energy above the lowest 55.6 kJ/mol; a = 4.994 Å, b = 8.528 Å, c = 8.612 Å, α = 84.4 °, β = 88.2 °, γ = 88.4 °
   Mg: 5 O at 1.98–2.23 Å
   Al: 4 O at 1.70–1.81 Å
   Si: 4 O at 1.57–1.67 Å
   O: 1 to 2 Si at 1.57–1.67 Å, 0 to 1 Al at 1.70–1.81 Å, 0 to 1 Mg at 1.98–2.23 Å

2) P1, 335.3 Å³ per formula unit, energy above the lowest 0.0 kJ/mol; a = 4.901 Å, b = 8.030 Å, c = 8.569 Å, α = 91.7 °, β = 90.6 °, γ = 95.8 °
   Mg: 5 O at 1.94–2.54 Å
   Al: 4 O at 1.71–1.80 Å
   Si: 4 O at 1.57–1.68 Å
   O: 1 to 2 Si at 1.57–1.68 Å, 0 to 1 Al at 1.71–1.80 Å, 0 to 1 Mg at 1.94–2.54 Å

3) P1, 358.1 Å³ per formula unit, energy above the lowest 76.4 kJ/mol; a = 4.944 Å, b = 8.475 Å, c = 8.602 Å, α = 84.8 °, β = 86.8 °, γ = 87.6 °
   Mg: 5 O at 1.98–2.26 Å
   Al: 4 O at 1.69–1.84 Å
   Si: 4 O at 1.58–1.67 Å
   O: 1 to 2 Si at 1.58–1.67 Å, 0 to 1 Al at 1.69–1.84 Å, 0 to 1 Mg at 1.98–2.26 Å

Polymorphs of MgAl3 (±0.6 kcal/mol)

A) Fm-3m, 71.5 Å³ per formula unit, energy above the lowest 9.1 kcal/mol; a = 6.588 Å
   Mg (0.500, 0.500, 0.500): 8 Al at 2.85 Å
   Al (0.500, 0.000, 0.500): 8 Al at 2.85 Å
   Al (0.750, 0.250, 0.750): 4 Al at 2.85 Å, 4 Mg at 2.85 Å

B) P6_3/mmc, 70.5 Å³ per formula unit, energy above the lowest 1.6 kcal/mol; a = 5.844 Å, c = 4.768 Å
   Mg (0.333, 0.667, 0.750): 12 Al at 2.92–2.95 Å
   Al (0.324, 0.162, 0.750): 8 Al at 2.84–3.00 Å, 4 Mg at 2.92–2.95 Å

C) I4/mmm, 70.4 Å³ per formula unit, energy above the lowest 0.0 kcal/mol; a = 4.112 Å, c = 8.322 Å
   Mg (0.000, 0.000, 0.000): 12 Al at 2.91–2.93 Å
   Al (0.000, 0.000, 0.500): 4 Mg at 2.91 Å, 8 Al at 2.93 Å
   Al (0.000, 0.500, 0.750): 8 Al at 2.91–2.93 Å, 4 Mg at 2.93 Å

Polymorphs of MgAlBi12O20 (±5 kcal/mol)

1) P1, 534.7 Å³ per formula unit, energy above the lowest 0.0 kcal/mol
   Mg: 5 O at 1.98–2.03 Å
   Al: 4 O at 1.75–1.79 Å
   Bi: 4 to 6 O at 2.05–2.92 Å
   O: 0 to 1 Al at 1.75–1.79 Å, 2 to 4 Bi at 2.05–2.92 Å, 0 to 1 Mg at 1.98–2.03 Å

2) P1, 569.5 Å³ per formula unit, energy above the lowest 22.2 kcal/mol
   Mg: 5 O at 1.97–2.29 Å
   Al: 4 O at 1.75–1.77 Å
   Bi: 3 to 6 O at 2.04–2.91 Å
   O: 0 to 1 Al at 1.75–1.77 Å, 1 to 4 Bi at 2.04–2.91 Å, 0 to 1 Mg at 1.97–2.29 Å

3) P1, 547.0 Å³ per formula unit, energy above the lowest 6.1 kcal/mol
   Mg: 3 O at 1.87–1.91 Å
   Al: 4 O at 1.76 Å
   Bi: 3 to 5 O at 2.03–2.92 Å
   O: 0 to 1 Al at 1.76 Å, 1 to 4 Bi at 2.03–2.92 Å, 0 to 1 Mg at 1.87–1.91 Å

Polymorphs of MgAlPO5 (±1.2 kcal/mol)

1) P2_1/c, 95.6 Å³ per formula unit, relative energy 0.4 kcal/mol; a = 7.099 Å, b = 10.282 Å, c = 5.241 Å, β = 90.3 °
   Mg (0.480, 0.858, 0.407): 5 O at 2.01–2.09 Å
   Al (0.140, 0.830, 0.823): 4 O at 1.73 Å
   P (0.279, 0.094, 0.087): 4 O at 1.52 Å
   O (0.229, 0.790, 0.526): 2 Al at 1.73 Å, 1 Mg at 2.01 Å
   O (0.616, 0.960, 0.680): 1 P at 1.53 Å, 2 Mg at 2.02–2.04 Å
   O (0.105, 0.333, 0.673): 1 P at 1.52 Å, 1 Al at 1.74 Å
   O (0.222, 0.984, 0.908): 1 P at 1.52 Å, 1 Al at 1.74 Å
   O (0.410, 0.185, 0.940): 1 P at 1.53 Å, 2 Mg at 2.03–2.09 Å
2) P2_1/c, 98.0 Å³ per formula unit, relative energy 0.0 kcal/mol; a = 7.083 Å, b = 10.302 Å, c = 5.431 Å, β = 98.5 °
   Mg (0.015, 0.142, 0.116): 5 O at 2.01–2.10 Å
   Al (0.360, 0.175, 0.558): 4 O at 1.73–1.76 Å
   P (0.781, 0.098, 0.567): 4 O at 1.52 Å
   O (0.110, 0.546, 0.688): 1 P at 1.53 Å, 2 Mg at 2.02–2.06 Å
   O (0.914, 0.315, 0.940): 1 P at 1.53 Å, 2 Mg at 2.04–2.10 Å
   O (0.286, 0.015, 0.607): 1 P at 1.53 Å, 1 Al at 1.76 Å
   O (0.269, 0.219, 0.256): 2 Al at 1.73 Å, 1 Mg at 2.01 Å
   O (0.609, 0.177, 0.619): 1 P at 1.52 Å, 1 Al at 1.74 Å

Polymorphs of MgAlSi4O15 (±14 kJ/mol)

a) P1, 314.3 Å³ per formula unit, relative energy 0.0 kJ/mol
   Mg: 6 O at 1.95–2.09 Å
   Al: 4 to 6 O at 1.73–1.90 Å
   Si: 4 O at 1.58–1.65 Å
   O: 0 to 1 O at 1.21–1.36 Å, 0 to 2 Si at 1.58–1.65 Å, 0 to 1 Al at 1.73–1.90 Å, 0 to 2 Mg at 1.95–2.09 Å
b) Pmna, 307.3 Å³ per formula unit, relative energy 22.0 kJ/mol
   Mg: 6 O at 1.93–2.09 Å
   Al: 4 O at 1.73–1.79 Å
   Si: 4 O at 1.60–1.64 Å
   O: 0 to 2 Si at 1.60–1.64 Å, 0 to 1 Al at 1.73–1.79 Å, 0 to 2 Mg at 1.93–2.09 Å, 0 to 1 O at 1.20 Å